# Relaxed crystal structures (computed, ±1.2 kcal/mol per atom)

### Ho5Pd2In4
Space group Pbam (No. 55), 22 atoms in the conventional cell
Cell: a = 7.955 Å, b = 17.980 Å, c = 3.575 Å
Ho ×2 at 0.0000 0.5000 0.5000
Ho ×4 at 0.2420 0.2808 0.5000
Ho ×4 at 0.1217 0.0815 0.5000
In ×4 at 0.2078 0.9312 0.0000
In ×4 at 0.0754 0.6503 0.0000
Pd ×4 at 0.0267 0.1956 0.0000
Volume 255.6 Å³ per formula unit, formation energy -206 kcal/mol

### PmHoIn2
Space group Fm-3m (No. 225), 16 atoms in the conventional cell
Cell: a = 7.497 Å
Pm ×4 at 0.0000 0.5000 0.5000
Ho ×4 at 0.5000 0.5000 0.5000
In ×8 at 0.7500 0.2500 0.7500
Volume 105.3 Å³ per formula unit, formation energy -56 kcal/mol
Same arrangement of atoms: LiErHg2, PuAu2Sn, LuScZn2, LiYHg2

### PrHoIn2
Space group Fm-3m (No. 225), 16 atoms in the conventional cell
Cell: a = 7.539 Å
Pr ×4 at 0.5000 0.5000 0.0000
Ho ×4 at 0.5000 0.5000 0.5000
In ×8 at 0.2500 0.2500 0.2500
Volume 107.1 Å³ per formula unit, formation energy -56 kcal/mol
Same arrangement of atoms: Be2OsZn, PmNdIn2, YHoZn2, RuOsSi2

* * *

# Relaxed crystal structure

### HoPt2In
Space group P6_3/mmc (No. 194), 8 atoms in the conventional cell
Cell: a = 4.729 Å, c = 8.130 Å
Ho ×2 at 0.0000 0.0000 0.0000; neighbours 6 Pt at 2.82 Å, 6 In at 3.40 Å, 8 Ho at 4.06–4.73 Å
In ×2 at 0.3333 0.6667 0.2500; neighbours 8 Pt at 2.75–3.03 Å, 6 Ho at 3.40 Å
Pt ×4 at 0.3333 0.6667 0.5883; neighbours 4 Pt at 2.63–3.08 Å, 4 In at 2.75–3.03 Å, 3 Ho at 2.82 Å
Volume 78.7 Å³ per formula unit, formation energy -81 kcal/mol